Relaxed crystal structure (calculated, from a machine-learned potential, ±1.2 kcal/mol per atom)

### K3Re
Space group Fm-3m (No. 225), 16 atoms in the conventional cell
Cell: a = 8.875 Å
K ×8 at 0.2500 0.7500 0.7500; neighbours 10 K at 3.84–4.44 Å, 4 Re at 3.84 Å
K ×4 at 0.0000 0.0000 0.0000; neighbours 8 K at 3.84 Å
Re ×4 at 0.0000 0.5000 0.0000; neighbours 8 K at 3.84 Å
Volume 174.8 Å³ per formula unit, formation energy 140 kcal/mol
Same arrangement of atoms: K3Mn, Au3Ge, Rb3Pb, Ca3Zn

---

Relaxed crystal structures (±0.05 eV per atom)

BeLa3ScS7
Space group P6_3 (No. 173), 24 atoms in the conventional cell
Cell: a = 10.162 Å, c = 6.043 Å
La ×6 at 0.3935 0.2531 0.7433; neighbours 8 S at 2.77–3.54 Å
Sc ×2 at 0.0000 0.0000 0.5265; neighbours 6 S at 2.55 Å
Be ×2 at 0.6667 0.3333 0.1561; neighbours 4 S at 2.11–2.13 Å
S ×2 at 0.6667 0.3333 0.5046; neighbours 1 Be at 2.11 Å, 3 La at 2.86 Å
S ×6 at 0.5200 0.1124 0.0270; neighbours 1 Be at 2.13 Å, 3 La at 2.77–2.95 Å
S ×6 at 0.2308 0.1487 0.2779; neighbours 2 Sc at 2.55 Å, 4 La at 3.06–3.54 Å
Volume 270.2 Å³ per formula unit, formation energy -26.18 eV per formula unit

SrCa3Zr16P24O96
Space group R-3 (No. 148), 420 atoms in the conventional cell
Cell: a = 17.509 Å, c = 22.819 Å
Sr ×3 at 0.6667 0.3333 0.3333
Ca ×9 at 0.6667 0.8333 0.3333
Zr ×18 at 0.5010 0.0012 0.3587
Zr ×6 at 0.0000 0.0000 0.3598
Zr ×18 at 0.6655 0.8318 0.1853
Zr ×6 at 0.3333 0.6667 0.5155
P ×18 at 0.5046 0.6450 0.2522
P ×18 at 0.0061 0.1473 0.2545
P ×18 at 0.6718 0.9802 0.5858
P ×18 at 0.5050 0.1459 0.2520
O ×18 at 0.5269 0.6038 0.3032
O ×18 at 0.0285 0.1079 0.3064
O ×18 at 0.6918 0.9391 0.6379
O ×18 at 0.5292 0.1106 0.3056
O ×18 at 0.9174 0.0271 0.4069
O ×18 at 0.4161 0.5251 0.4052
O ×18 at 0.7499 0.6907 0.0742
O ×18 at 0.9172 0.5264 0.4074
O ×18 at 0.7550 0.8342 0.2505
O ×18 at 0.2559 0.3355 0.2497
O ×18 at 0.2574 0.8355 0.2498
O ×18 at 0.4236 0.6674 0.5782
O ×18 at 0.9325 0.7634 0.4721
O ×18 at 0.7616 0.9262 0.1366
O ×18 at 0.4332 0.7615 0.4688
O ×18 at 0.9331 0.2626 0.4711
Volume 2019.5 Å³ per formula unit, formation energy -436.70 eV per formula unit

NdNi4B
Space group Imma (No. 74), 72 atoms in the conventional cell
Cell: a = 5.030 Å, b = 6.943 Å, c = 26.117 Å
Nd ×4 at 0.0000 0.2500 0.8309; neighbours 18 Ni at 2.73–3.35 Å, 6 Nd at 3.47–4.92 Å
Nd ×4 at 0.5000 0.2500 0.9914; neighbours 15 Ni at 2.74–3.09 Å, 3 B at 2.90–3.09 Å, 4 Nd at 3.50–4.89 Å
Nd ×4 at 0.5000 0.7500 0.6654; neighbours 12 Ni at 2.88–2.92 Å, 6 B at 2.90–3.10 Å, 2 Nd at 3.47 Å
Ni ×16 at 0.7496 0.5513 0.5814; neighbours 2 B at 2.01–2.08 Å, 7 Ni at 2.48–2.76 Å, 4 Nd at 2.88–3.35 Å
Ni ×8 at 0.5000 0.9546 0.8338; neighbours 2 B at 2.04 Å, 7 Ni at 2.47–2.84 Å, 4 Nd at 2.89–3.25 Å
Ni ×4 at 0.5000 0.2500 0.5646; neighbours 8 Ni at 2.42–2.82 Å, 3 Nd at 2.73–2.91 Å
Ni ×8 at 0.2500 0.9560 0.7500; neighbours 2 B at 2.04 Å, 7 Ni at 2.51–2.86 Å, 4 Nd at 2.92–3.20 Å
Ni ×4 at 0.0000 0.2500 0.6135; neighbours 9 Ni at 2.47–2.82 Å, 3 Nd at 2.74–2.90 Å
Ni ×4 at 0.5000 0.2500 0.7785; neighbours 9 Ni at 2.51–2.92 Å, 3 Nd at 2.86 Å
Ni ×4 at 0.0000 0.0000 0.0000; neighbours 2 B at 2.12 Å, 6 Ni at 2.42–2.49 Å, 4 Nd at 3.06 Å
B ×4 at 0.5000 0.7500 0.5466; neighbours 6 Ni at 2.08–2.12 Å, 3 Nd at 2.90–3.10 Å
B ×4 at 0.0000 0.7500 0.6098; neighbours 6 Ni at 2.01–2.05 Å, 3 Nd at 2.90–3.09 Å
B ×4 at 0.0000 0.7500 0.7222; neighbours 6 Ni at 2.04 Å, 3 Nd at 2.92–2.94 Å
Volume 76.0 Å³ per formula unit, formation energy -2.56 eV per formula unit

LiCr4In4O12
Space group Pm (No. 6), 21 atoms in the conventional cell
Cell: a = 5.117 Å, b = 7.638 Å, c = 5.535 Å, β = 90.44 °
Li ×1 at 0.5701 0.0000 0.2353; neighbours 4 O at 1.67–1.91 Å
Cr ×2 at 0.9973 0.7490 0.4957; neighbours 6 O at 1.98–2.07 Å
Cr ×2 at 0.5022 0.7372 0.9939; neighbours 6 O at 1.96–2.16 Å
In ×1 at 0.9735 0.5000 0.9302; neighbours 8 O at 2.13–2.76 Å
In ×1 at 0.5246 0.5000 0.4355; neighbours 8 O at 2.13–2.80 Å
In ×1 at 0.4502 0.0000 0.6118; neighbours 8 O at 2.08–2.79 Å
In ×1 at 0.0421 0.0000 0.0665; neighbours 8 O at 2.14–2.82 Å
O ×1 at 0.8537 0.0000 0.4409; neighbours 1 Li at 1.84 Å, 2 Cr at 2.07 Å, 2 In at 2.28 Å
O ×2 at 0.8075 0.3202 0.1950; neighbours 2 Cr at 1.96–1.99 Å, 3 In at 2.18–2.82 Å
O ×2 at 0.6950 0.3211 0.6956; neighbours 2 Cr at 1.98 Å, 3 In at 2.16–2.79 Å
O ×1 at 0.6460 0.0000 0.9417; neighbours 1 Li at 1.67 Å, 2 In at 2.08–2.14 Å, 2 Cr at 2.16 Å
O ×1 at 0.3668 0.5000 0.0596; neighbours 2 Cr at 1.97 Å, 2 In at 2.13–2.23 Å
O ×2 at 0.3142 0.8245 0.2990; neighbours 1 Li at 1.91 Å, 2 Cr at 2.04–2.06 Å, 3 In at 2.29–2.80 Å
O ×2 at 0.1928 0.8167 0.8012; neighbours 2 Cr at 2.00–2.03 Å, 3 In at 2.17–2.76 Å
O ×1 at 0.1300 0.5000 0.5560; neighbours 2 Cr at 2.05 Å, 2 In at 2.13–2.23 Å
Volume 216.3 Å³ per formula unit, formation energy -40.99 eV per formula unit

Yb2AgZn
Space group Fm-3m (No. 225), 16 atoms in the conventional cell
Cell: a = 7.263 Å
Yb ×8 at 0.7500 0.7500 0.7500; neighbours 4 Zn at 3.14 Å, 4 Ag at 3.14 Å, 6 Yb at 3.63 Å
Zn ×4 at 0.0000 0.5000 0.0000; neighbours 8 Yb at 3.14 Å
Ag ×4 at 0.0000 0.0000 0.0000; neighbours 8 Yb at 3.14 Å
Volume 95.8 Å³ per formula unit, formation energy -0.98 eV per formula unit

Bi2Se
Space group P-3m1 (No. 164), 12 atoms in the conventional cell
Cell: a = 4.225 Å, c = 23.494 Å
Bi ×2 at 0.3333 0.6667 0.5397; neighbours 3 Se at 3.32 Å
Bi ×2 at 0.3333 0.6667 0.2947; neighbours 6 Se at 2.94–2.98 Å
Bi ×2 at 0.3333 0.6667 0.0532; neighbours 3 Bi at 3.49 Å
Bi ×2 at 0.0000 0.0000 0.1323; neighbours 3 Se at 3.22 Å
Se ×2 at 0.3333 0.6667 0.7780; neighbours 6 Bi at 2.98–3.22 Å
Se ×2 at 0.0000 0.0000 0.3645; neighbours 6 Bi at 2.94–3.32 Å
Volume 90.8 Å³ per formula unit, formation energy -0.44 eV per formula unit